## Crystal structures of VNiSi (calculated, ±1.9 kJ/mol)

1) Pnma, 36.5 Å³ per formula unit, relative energy 0.0 kJ/mol
   V: 5 Si at 2.51–2.57 Å, 6 Ni at 2.75–2.80 Å, 6 V at 2.92–3.54 Å
   Si: 4 Ni at 2.26–2.30 Å, 5 V at 2.51–2.57 Å
   Ni: 4 Si at 2.26–2.30 Å, 2 Ni at 2.62 Å, 6 V at 2.75–2.80 Å

2) Amm2, 35.6 Å³ per formula unit, relative energy 52.0 kJ/mol
   V: 5 Si at 2.65–2.75 Å, 7 Ni at 2.68–2.79 Å, 4 V at 2.74–2.93 Å
   V: 4 V at 2.61–2.93 Å, 7 Si at 2.69–2.75 Å, 5 Ni at 2.70–2.78 Å
   Si: 6 Ni at 2.30–2.42 Å, 6 V at 2.75 Å
   Si: 2 Ni at 2.25 Å, 4 Si at 2.29–2.45 Å, 6 V at 2.65–2.71 Å
   Si: 2 Ni at 2.25 Å, 4 Si at 2.29–2.43 Å, 6 V at 2.65–2.72 Å
   Ni: 4 Si at 2.25–2.32 Å, 2 Ni at 2.40 Å, 6 V at 2.75–2.79 Å
   Ni: 2 Si at 2.30–2.42 Å, 4 Ni at 2.33–2.43 Å, 6 V at 2.68–2.79 Å

## Crystal structures of NiMn2V3O8 (±2 kcal/mol)

A) R-3m, 150.9 Å³ per formula unit, relative energy 0.3 kcal/mol; a = 5.952 Å, c = 14.759 Å
   Mn: 4 O at 2.01 Å
   V: 6 O at 1.98–2.02 Å
   Ni: 6 O at 2.07 Å
   O: 1 Mn at 2.01 Å, 2 to 3 V at 1.98–2.02 Å, 0 to 1 Ni at 2.07 Å
B) P-1, 151.4 Å³ per formula unit, relative energy 0.0 kcal/mol; a = 5.925 Å, b = 5.961 Å, c = 5.970 Å, α = 119.1 °, β = 91.2 °, γ = 119.2 °
   Mn: 4 O at 2.01–2.03 Å
   V: 6 O at 1.89–2.07 Å
   Ni: 6 O at 2.05–2.09 Å
   O: 2 to 3 V at 1.89–2.07 Å, 1 Mn at 2.01–2.03 Å, 0 to 1 Ni at 2.05–2.09 Å
C) C2/m, 151.1 Å³ per formula unit, relative energy 0.3 kcal/mol; a = 10.266 Å, b = 5.986 Å, c = 6.003 Å, β = 125.0 °
   Mn: 4 O at 2.01 Å
   V: 6 O at 1.96–2.05 Å
   Ni: 6 O at 2.06 Å
   O: 2 to 3 V at 1.96–2.05 Å, 1 Mn at 2.01 Å, 0 to 1 Ni at 2.06 Å

## Relaxed crystal structure (±0.7 kcal/mol per atom)

### Li5Ni3V2O10
Space group P-1 (No. 2), 40 atoms in the conventional cell
Cell: a = 5.009 Å, b = 7.612 Å, c = 10.047 Å, α = 71.12 °, β = 79.58 °, γ = 71.51 °
Li ×2 at 0.5033 0.0018 0.2473
Li ×2 at 0.7865 0.8954 0.5011
Li ×2 at 0.7935 0.8947 0.9996
Li ×2 at 0.5998 0.2973 0.0071
Li ×2 at 0.5861 0.3060 0.5035
V ×2 at 0.9037 0.1844 0.2627
V ×2 at 0.8960 0.1946 0.7601
Ni ×1 at 0.0000 0.5000 0.5000
Ni ×2 at 0.3050 0.3991 0.2467
Ni ×1 at 0.0000 0.5000 0.0000
Ni ×2 at 0.3027 0.3994 0.7481
O ×2 at 0.9503 0.3459 0.8697
O ×2 at 0.9509 0.3412 0.3675
O ×2 at 0.6717 0.4316 0.1348
O ×2 at 0.6651 0.4386 0.6315
O ×2 at 0.8615 0.0491 0.1389
O ×2 at 0.8657 0.0345 0.6366
O ×2 at 0.7809 0.7504 0.3686
O ×2 at 0.7802 0.7492 0.8673
O ×2 at 0.5813 0.1565 0.3654
O ×2 at 0.5808 0.1549 0.8642
Volume 171.2 Å³ per formula unit, formation energy -954 kcal/mol

## Relaxed crystal structures (±1.2 kcal/mol per atom)

Li4Co3Ni3V2O16
Space group P1 (No. 1), 28 atoms in the conventional cell
Cell: a = 5.609 Å, b = 5.653 Å, c = 9.145 Å, α = 91.76 °, β = 90.81 °, γ = 119.31 °
Li ×1 at 0.6664 0.3277 0.9006; neighbours 4 O at 1.88–1.94 Å
Li ×1 at 0.9942 0.9923 0.9943; neighbours 4 O at 1.74–1.92 Å
Li ×1 at 0.9976 0.0036 0.4942; neighbours 4 O at 1.72–1.92 Å
Li ×1 at 0.3340 0.6747 0.3971; neighbours 4 O at 1.88–1.99 Å
V ×1 at 0.6597 0.3349 0.4962; neighbours 6 O at 1.76–2.10 Å
V ×1 at 0.3221 0.6463 0.9990; neighbours 6 O at 1.76–2.17 Å
Co ×1 at 0.8323 0.1741 0.2152; neighbours 6 O at 1.86–2.01 Å
Co ×1 at 0.3421 0.1719 0.2145; neighbours 6 O at 1.85–1.99 Å
Co ×1 at 0.1732 0.3449 0.7149; neighbours 6 O at 1.85–1.98 Å
Ni ×1 at 0.8258 0.6610 0.2155; neighbours 6 O at 1.83–2.17 Å
Ni ×1 at 0.6616 0.8288 0.7165; neighbours 6 O at 1.84–2.21 Å
Ni ×1 at 0.1701 0.8309 0.7157; neighbours 6 O at 1.84–2.16 Å
O ×1 at 0.8404 0.1964 0.5863; neighbours 1 V at 1.76 Å, 1 Li at 1.89 Å, 1 Co at 1.98 Å, 1 Ni at 2.21 Å
O ×1 at 0.5278 0.0482 0.3359; neighbours 2 Co at 1.88 Å, 1 Li at 1.95 Å, 1 V at 1.99 Å
O ×1 at 0.6627 0.3330 0.1127; neighbours 1 Ni at 1.83 Å, 2 Co at 1.85 Å, 1 Li at 1.94 Å
O ×1 at 0.0071 0.0046 0.3058; neighbours 1 Li at 1.72 Å, 1 Ni at 1.85 Å, 2 Co at 1.86 Å
O ×1 at 0.0090 0.0141 0.8050; neighbours 1 Li at 1.74 Å, 2 Ni at 1.85 Å, 1 Co at 1.86 Å
O ×1 at 0.3520 0.1906 0.5898; neighbours 1 V at 1.76 Å, 1 Li at 1.92 Å, 1 Co at 1.98 Å, 1 Ni at 2.16 Å
O ×1 at 0.9617 0.4883 0.3380; neighbours 1 Co at 1.88 Å, 1 Li at 1.88 Å, 1 Ni at 1.89 Å, 1 V at 2.10 Å
O ×1 at 0.5071 0.4737 0.3449; neighbours 1 Co at 1.87 Å, 1 Li at 1.88 Å, 1 V at 1.99 Å, 1 Ni at 2.00 Å
O ×1 at 0.1664 0.3369 0.0996; neighbours 1 V at 1.81 Å, 1 Li at 1.92 Å, 2 Co at 1.97 Å
O ×1 at 0.8351 0.6743 0.5909; neighbours 1 V at 1.85 Å, 1 Li at 1.88 Å, 2 Ni at 1.96 Å
O ×1 at 0.4721 0.5068 0.8466; neighbours 1 Co at 1.86 Å, 1 Li at 1.89 Å, 1 V at 1.97 Å, 1 Ni at 2.03 Å
O ×1 at 0.0402 0.5080 0.8462; neighbours 1 Co at 1.87 Å, 1 Li at 1.91 Å, 1 V at 1.93 Å, 1 Ni at 2.04 Å
O ×1 at 0.3304 0.6623 0.6145; neighbours 2 Ni at 1.84 Å, 1 Co at 1.85 Å, 1 Li at 1.99 Å
O ×1 at 0.6621 0.8271 0.0921; neighbours 1 V at 1.84 Å, 1 Li at 1.88 Å, 1 Ni at 1.97 Å, 1 Co at 2.01 Å
O ×1 at 0.4837 0.9593 0.8396; neighbours 2 Ni at 1.87 Å, 1 Li at 1.88 Å, 1 V at 2.17 Å
O ×1 at 0.1885 0.8363 0.0860; neighbours 1 V at 1.76 Å, 1 Li at 1.91 Å, 1 Co at 1.99 Å, 1 Ni at 2.17 Å
Volume 252.6 Å³ per formula unit, formation energy -1110 kcal/mol

Li3Mo2P5O18
Space group P-1 (No. 2), 56 atoms in the conventional cell
Cell: a = 6.516 Å, b = 9.394 Å, c = 10.465 Å, α = 96.33 °, β = 92.92 °, γ = 92.26 °
Li ×2 at 0.9638 0.1057 0.8546; neighbours 4 O at 1.86–2.09 Å
Li ×2 at 0.1213 0.1928 0.6620; neighbours 4 O at 1.91–1.99 Å
Li ×2 at 0.5238 0.2365 0.5852; neighbours 4 O at 1.86–2.24 Å
Mo ×2 at 0.6621 0.2359 0.0465; neighbours 6 O at 1.98–2.10 Å
Mo ×2 at 0.2274 0.3560 0.4069; neighbours 6 O at 1.92–2.15 Å
P ×2 at 0.4795 0.0354 0.7934; neighbours 4 O at 1.48–1.56 Å
P ×2 at 0.2257 0.0168 0.3998; neighbours 4 O at 1.48–1.62 Å
P ×2 at 0.1582 0.2826 0.0980; neighbours 4 O at 1.50–1.57 Å
P ×2 at 0.8202 0.4140 0.8181; neighbours 4 O at 1.48–1.61 Å
P ×2 at 0.7214 0.4085 0.3550; neighbours 4 O at 1.53–1.55 Å
O ×2 at 0.9640 0.0161 0.6869; neighbours 1 P at 1.50 Å, 2 Li at 1.86–1.97 Å
O ×2 at 0.6550 0.0842 0.8976; neighbours 1 P at 1.56 Å, 1 Mo at 1.99 Å, 1 Li at 2.09 Å
O ×2 at 0.4115 0.0580 0.3119; neighbours 2 P at 1.55–1.62 Å
O ×2 at 0.7087 0.1011 0.5269; neighbours 1 P at 1.48 Å, 1 Li at 1.86 Å
O ×2 at 0.6666 0.0708 0.1511; neighbours 1 P at 1.53 Å, 1 Mo at 2.00 Å
O ×2 at 0.3841 0.1585 0.7403; neighbours 1 P at 1.48 Å, 2 Li at 1.91–2.09 Å
O ×2 at 0.2194 0.1652 0.4840; neighbours 1 P at 1.57 Å, 2 Li at 1.99–2.24 Å, 1 Mo at 2.05 Å
O ×2 at 0.9748 0.1924 0.0355; neighbours 1 P at 1.51 Å, 1 Li at 1.97 Å, 1 Mo at 2.10 Å
O ×2 at 0.9809 0.3079 0.7975; neighbours 1 P at 1.48 Å, 2 Li at 1.97–2.05 Å
O ×2 at 0.1962 0.2543 0.2371; neighbours 1 P at 1.52 Å, 1 Mo at 1.92 Å
O ×2 at 0.3494 0.2579 0.0268; neighbours 1 P at 1.50 Å, 1 Mo at 2.06 Å
O ×2 at 0.6622 0.3703 0.9137; neighbours 1 P at 1.55 Å, 1 Mo at 1.98 Å
O ×2 at 0.9220 0.3512 0.4072; neighbours 1 P at 1.53 Å, 1 Mo at 1.99 Å
O ×2 at 0.5359 0.3421 0.4165; neighbours 1 P at 1.54 Å, 1 Mo at 2.02 Å, 1 Li at 2.12 Å
O ×2 at 0.6942 0.3764 0.2086; neighbours 1 P at 1.53 Å, 1 Mo at 2.03 Å
O ×2 at 0.2662 0.4292 0.5975; neighbours 1 P at 1.55 Å, 1 Mo at 2.04 Å
O ×2 at 0.7220 0.4582 0.6932; neighbours 1 P at 1.53 Å, 1 Mo at 2.15 Å
O ×2 at 0.0825 0.4402 0.1029; neighbours 2 P at 1.57–1.61 Å
Volume 317.6 Å³ per formula unit, formation energy -1521 kcal/mol

Cs2KYF6
Space group Fm-3m (No. 225), 40 atoms in the conventional cell
Cell: a = 9.374 Å
Cs ×8 at 0.2500 0.2500 0.2500; neighbours 12 F at 3.32 Å
K ×4 at 0.0000 0.0000 0.0000; neighbours 6 F at 2.53 Å
Y ×4 at 0.5000 0.0000 0.0000; neighbours 6 F at 2.16 Å
F ×24 at 0.7300 0.0000 0.0000; neighbours 1 Y at 2.16 Å, 1 K at 2.53 Å, 4 Cs at 3.32 Å
Volume 205.9 Å³ per formula unit, formation energy -832 kcal/mol
Same arrangement of atoms: Cs2RbAsI6, Na2LiAlF6, Rb2TlAlI6, Ba2PrPaO6

TmCo3P2
Space group Pmmn (No. 59), 36 atoms in the conventional cell, origin choice 2
Cell: a = 3.650 Å, b = 10.465 Å, c = 12.095 Å
Tm ×2 at 0.7500 0.2500 0.5242; neighbours 8 P at 2.81–3.70 Å, 10 Co at 2.83–3.16 Å, 4 Tm at 3.65–3.77 Å
Tm ×4 at 0.2500 0.5693 0.2059; neighbours 6 P at 2.77–2.84 Å, 10 Co at 2.85–3.39 Å, 4 Tm at 3.65–3.78 Å
Co ×2 at 0.2500 0.2500 0.1605; neighbours 5 P at 2.27–2.52 Å, 8 Co at 2.65–2.77 Å, 2 Tm at 3.39 Å
Co ×2 at 0.2500 0.2500 0.7034; neighbours 3 P at 2.16–2.21 Å, 6 Tm at 2.83 Å
Co ×2 at 0.7500 0.2500 0.9877; neighbours 4 P at 2.18–2.23 Å, 6 Co at 2.53–2.77 Å, 2 Tm at 3.01 Å
Co ×4 at 0.2500 0.0833 0.9954; neighbours 4 P at 2.22–2.29 Å, 5 Co at 2.53–2.65 Å, 3 Tm at 3.01–3.05 Å
Co ×4 at 0.2500 0.0479 0.4312; neighbours 4 P at 2.24–2.34 Å, 4 Co at 2.63–2.67 Å, 4 Tm at 2.99–3.16 Å
Co ×4 at 0.2500 0.6285 0.7088; neighbours 4 P at 2.24–2.33 Å, 5 Co at 2.54–2.73 Å, 3 Tm at 2.95–3.09 Å
P ×2 at 0.2500 0.2500 0.8821; neighbours 5 Co at 2.16–2.23 Å, 4 Tm at 2.84 Å
P ×2 at 0.2500 0.2500 0.3478; neighbours 7 Co at 2.27–2.34 Å, 2 Tm at 2.81 Å
P ×4 at 0.2500 0.0634 0.6171; neighbours 5 Co at 2.21–2.29 Å, 5 Tm at 2.81–3.70 Å
P ×4 at 0.2500 0.5956 0.8914; neighbours 7 Co at 2.18–2.52 Å, 2 Tm at 2.77 Å
Volume 77.0 Å³ per formula unit, formation energy -134 kcal/mol

LiMn2P5O15
Space group P1 (No. 1), 46 atoms in the conventional cell
Cell: a = 5.200 Å, b = 8.637 Å, c = 12.617 Å, α = 90.43 °, β = 94.34 °, γ = 90.75 °
Li ×1 at 0.0152 0.0002 0.9869; neighbours 6 O at 2.02–2.45 Å
Li ×1 at 0.5059 0.9958 0.4810; neighbours 5 O at 1.96–2.15 Å
Mn ×1 at 0.4207 0.6873 0.4571; neighbours 6 O at 2.05–2.25 Å
Mn ×1 at 0.5832 0.3083 0.5449; neighbours 6 O at 2.05–2.29 Å
Mn ×1 at 0.9116 0.3125 0.9547; neighbours 6 O at 2.08–2.24 Å
Mn ×1 at 0.0895 0.6880 0.0458; neighbours 6 O at 2.08–2.24 Å
P ×1 at 0.9732 0.8259 0.5998; neighbours 4 O at 1.48–1.60 Å
P ×1 at 0.4706 0.1788 0.1059; neighbours 4 O at 1.48–1.61 Å
P ×1 at 0.0322 0.1760 0.3972; neighbours 4 O at 1.48–1.59 Å
P ×1 at 0.3842 0.4936 0.8528; neighbours 4 O at 1.47–1.58 Å
P ×1 at 0.1328 0.5027 0.6393; neighbours 4 O at 1.47–1.57 Å
P ×1 at 0.8697 0.4985 0.3595; neighbours 4 O at 1.47–1.57 Å
P ×1 at 0.5349 0.8202 0.8919; neighbours 4 O at 1.49–1.61 Å
P ×1 at 0.2467 0.9529 0.2482; neighbours 4 O at 1.48–1.61 Å
P ×1 at 0.7608 0.0479 0.7522; neighbours 4 O at 1.48–1.61 Å
P ×1 at 0.6163 0.5055 0.1464; neighbours 4 O at 1.47–1.58 Å
O ×1 at 0.7820 0.5047 0.0537; neighbours 1 P at 1.50 Å, 2 Mn at 2.21–2.24 Å
O ×1 at 0.3105 0.8532 0.9542; neighbours 1 P at 1.49 Å, 1 Li at 2.07 Å, 1 Mn at 2.21 Å
O ×1 at 0.9148 0.1190 0.8449; neighbours 1 P at 1.49 Å, 1 Li at 2.11 Å, 1 Mn at 2.16 Å
O ×1 at 0.6253 0.1409 0.6681; neighbours 1 P at 1.48 Å, 1 Mn at 2.13 Å
O ×1 at 0.7231 0.8238 0.5341; neighbours 1 P at 1.49 Å, 1 Li at 1.97 Å, 1 Mn at 2.12 Å
O ×1 at 0.2181 0.4958 0.9453; neighbours 1 P at 1.50 Å, 2 Mn at 2.22–2.24 Å
O ×1 at 0.9491 0.3920 0.5853; neighbours 1 P at 1.47 Å, 1 Mn at 2.05 Å
O ×1 at 0.1840 0.4456 0.7571; neighbours 2 P at 1.57 Å
O ×1 at 0.2140 0.8618 0.5492; neighbours 1 P at 1.48 Å, 1 Li at 2.13 Å, 1 Mn at 2.23 Å
O ×1 at 0.2830 0.1766 0.4622; neighbours 1 P at 1.49 Å, 1 Li at 1.96 Å, 1 Mn at 2.12 Å
O ×1 at 0.6157 0.4777 0.4072; neighbours 1 P at 1.50 Å, 2 Mn at 2.20–2.29 Å
O ×1 at 0.2122 0.1877 0.0471; neighbours 1 P at 1.49 Å, 1 Li at 2.02 Å, 1 Mn at 2.18 Å
O ×1 at 0.0542 0.6101 0.4122; neighbours 1 P at 1.47 Å, 1 Mn at 2.05 Å
O ×1 at 0.9556 0.9320 0.7017; neighbours 2 P at 1.58 Å
O ×1 at 0.6957 0.1472 0.0440; neighbours 1 P at 1.48 Å, 1 Mn at 2.18 Å, 1 Li at 2.26 Å
O ×1 at 0.4731 0.6635 0.8250; neighbours 2 P at 1.58–1.61 Å
O ×1 at 0.3938 0.6088 0.1465; neighbours 1 P at 1.47 Å, 1 Mn at 2.08 Å
O ×1 at 0.5436 0.9359 0.7958; neighbours 2 P at 1.58–1.61 Å
O ×1 at 0.7922 0.1387 0.4483; neighbours 1 P at 1.48 Å, 1 Li at 1.99 Å, 1 Mn at 2.24 Å
O ×1 at 0.0029 0.6631 0.6588; neighbours 2 P at 1.57–1.60 Å
O ×1 at 0.8160 0.5549 0.2418; neighbours 2 P at 1.57 Å
O ×1 at 0.0485 0.0710 0.2947; neighbours 2 P at 1.58–1.60 Å
O ×1 at 0.6054 0.3891 0.8532; neighbours 1 P at 1.47 Å, 1 Mn at 2.08 Å
O ×1 at 0.0960 0.8733 0.1590; neighbours 1 P at 1.48 Å, 1 Mn at 2.14 Å, 1 Li at 2.45 Å
O ×1 at 0.3856 0.8701 0.3378; neighbours 1 P at 1.49 Å, 1 Li at 2.15 Å, 1 Mn at 2.19 Å
O ×1 at 0.3885 0.5219 0.5925; neighbours 1 P at 1.50 Å, 2 Mn at 2.22–2.25 Å
O ×1 at 0.7938 0.8110 0.9502; neighbours 1 P at 1.49 Å, 1 Li at 2.02 Å, 1 Mn at 2.17 Å
O ×1 at 0.0014 0.3389 0.3395; neighbours 2 P at 1.57–1.59 Å
O ×1 at 0.4623 0.0627 0.2019; neighbours 2 P at 1.58–1.61 Å
O ×1 at 0.5299 0.3351 0.1740; neighbours 2 P at 1.58–1.61 Å
Volume 282.5 Å³ per formula unit, formation energy -1315 kcal/mol

Zr2Te3
Space group R-3 (No. 148), 30 atoms in the conventional cell
Cell: a = 6.884 Å, c = 20.133 Å
Zr ×3 at 0.0000 0.0000 0.0000; neighbours 6 Te at 2.88 Å, 6 Zr at 3.98 Å
Zr ×6 at 0.6667 0.3333 0.6726; neighbours 6 Te at 2.93 Å, 7 Zr at 3.24–3.98 Å
Zr ×3 at 0.6667 0.3333 0.8333; neighbours 6 Te at 2.87 Å, 2 Zr at 3.24 Å
Te ×18 at 0.6635 0.6812 0.9112; neighbours 4 Zr at 2.87–2.93 Å
Volume 137.7 Å³ per formula unit, formation energy -123 kcal/mol
Same arrangement of atoms: Ti2Te3, Hf2Te3